## Crystal structures of SbTe (computed, ±1.3 kJ/mol)

a) P-3m1, 62.4 Å³ per formula unit, relative energy 0.0 kJ/mol; a = 4.261 Å, c = 23.801 Å
   Sb (0.000, 0.000, 0.128): 6 Te at 2.99–3.15 Å
   Sb (0.333, 0.667, 0.293): 6 Te at 3.00–3.14 Å
   Sb (0.333, 0.667, 0.532): 3 Sb at 2.91 Å
   Te (0.333, 0.667, 0.057): 3 Sb at 2.99 Å
   Te (0.333, 0.667, 0.789): 6 Sb at 3.14 Å
   Te (0.000, 0.000, 0.365): 3 Sb at 3.00 Å
b) Pm-3m, 53.6 Å³ per formula unit, relative energy 52.9 kJ/mol; a = 3.770 Å
   Sb (0.500, 0.500, 0.500): 8 Te at 3.26 Å
   Te (0.000, 0.000, 0.000): 8 Sb at 3.26 Å
c) P2/m, 60.0 Å³ per formula unit, relative energy 23.6 kJ/mol; a = 3.105 Å, b = 4.422 Å, c = 4.373 Å, β = 90.4 °
   Sb (0.000, 0.000, 0.000): 2 Sb at 3.11 Å, 4 Te at 3.11 Å
   Te (0.000, 0.500, 0.500): 2 Te at 3.11 Å, 4 Sb at 3.11 Å
d) R-3m, 59.7 Å³ per formula unit, relative energy 24.7 kJ/mol; a = 4.219 Å, c = 11.611 Å
   Sb (0.000, 0.000, 0.500): 6 Te at 3.11 Å
   Te (0.333, 0.667, 0.667): 6 Sb at 3.11 Å


## Crystal structures of Sc2Au2Sn (±7 meV/atom)

1) P4/mbm, 99.0 Å³ per formula unit, relative energy 22 meV/atom; a = 7.527 Å, c = 3.493 Å
   Sc (0.667, 0.833, 0.000): 6 Au at 2.78–2.85 Å, 4 Sn at 3.30 Å, 7 Sc at 3.49–3.97 Å
   Sn (0.500, 0.500, 0.500): 4 Au at 2.95 Å, 8 Sc at 3.30 Å
   Au (0.870, 0.630, 0.500): 1 Au at 2.77 Å, 6 Sc at 2.78–2.85 Å, 2 Sn at 2.95 Å
2) P4_2/mnm, 98.2 Å³ per formula unit, relative energy 0 meV/atom; a = 7.479 Å, c = 7.025 Å
   Sc (0.148, 0.148, 0.000): 6 Au at 2.77–2.91 Å, 7 Sc at 3.13–4.22 Å, 4 Sn at 3.35 Å
   Sc (0.688, 0.312, 0.000): 6 Au at 2.80–2.84 Å, 4 Sn at 3.24 Å, 7 Sc at 3.54–4.22 Å
   Sn (0.500, 0.000, 0.250): 4 Au at 2.94 Å, 8 Sc at 3.24–3.35 Å
   Au (0.370, 0.370, 0.210): 2 Au at 2.76–2.95 Å, 6 Sc at 2.77–2.91 Å, 2 Sn at 2.94 Å